Crystal structure (computed, ±0.03 eV per atom)

### Fe2NF6
Space group Fd-3m (No. 227), 72 atoms in the conventional cell, origin choice 2
Cell: a = 10.282 Å
Fe ×16 at 0.7500 0.2500 0.0000
N ×8 at 0.1250 0.6250 0.6250
F ×48 at 0.1250 0.6250 0.9390
Volume 135.9 Å³ per formula unit, formation energy -15.62 eV per formula unit